## K3AuF6 polymorphs (calculated, ±7 meV/atom)

a) P-1, 295.6 Å³ per formula unit, energy above the lowest 0 meV/atom; a = 6.755 Å, b = 6.831 Å, c = 6.897 Å, α = 76.3 °, β = 85.9 °, γ = 72.9 °
   K (0.000, 0.000, 0.500): 4 F at 2.50–2.79 Å
   K (0.500, 0.000, 0.000): 6 F at 2.53–2.97 Å
   K (0.000, 0.500, 0.000): 6 F at 2.54–2.79 Å
   Au (0.000, 0.000, 0.000): 4 F at 1.93 Å
   F (0.099, 0.186, 0.784): 1 Au at 1.93 Å, 3 K at 2.79–2.97 Å
   F (0.799, 0.851, 0.786): 3 K at 2.50–2.54 Å
   F (0.764, 0.228, 0.042): 1 Au at 1.93 Å, 2 K at 2.74–2.76 Å
b) Fm-3m, 183.3 Å³ per formula unit, energy above the lowest 6 meV/atom; a = 9.017 Å
   K (0.750, 0.250, 0.250): 12 F at 3.19 Å
   K (0.000, 0.500, 0.000): 6 F at 2.43 Å
   Au (0.500, 0.000, 0.500): 6 F at 2.08 Å
   F (0.730, 0.500, 0.000): 1 Au at 2.08 Å, 5 K at 2.43–3.19 Å


## K3Be3B3P6O25 polymorphs (±6 kcal/mol)

a) P1, 479.6 Å³ per formula unit, relative energy 0.0 kcal/mol
   K: 9 to 12 O at 2.62–3.51 Å
   Be: 4 O at 1.58–1.65 Å
   B: 4 O at 1.45–1.48 Å
   P: 4 O at 1.49–1.57 Å
   O: 0 to 1 P at 1.49–1.57 Å, 0 to 1 Be at 1.58–1.65 Å, 0 to 2 K at 2.62–3.51 Å, 0 to 1 B at 1.45–1.48 Å
b) P4_332, 487.7 Å³ per formula unit, relative energy 1.7 kcal/mol
   K: 9 to 12 O at 2.71–3.35 Å
   Be: 4 O at 1.58–1.62 Å
   B: 4 O at 1.45 Å
   P: 4 O at 1.50–1.56 Å
   O: 0 to 1 P at 1.50–1.56 Å, 0 to 1 Be at 1.58–1.62 Å, 0 to 2 K at 2.71–3.35 Å, 0 to 1 B at 1.45 Å


## K3Bi polymorphs (±7 meV/atom)

1) P6_3cm, 175.6 Å³ per formula unit, energy above the lowest 0 meV/atom
   K: 3 Bi at 3.54 Å, 9 K at 3.97–4.40 Å
   K: 3 Bi at 3.56 Å, 9 K at 4.00–4.73 Å
   K: 4 Bi at 3.62–4.32 Å, 8 K at 3.71–4.40 Å
   K: 4 Bi at 3.62–4.10 Å, 9 K at 3.71–4.73 Å
   Bi: 11 K at 3.54–4.32 Å
2) P6_3/mmc, 175.4 Å³ per formula unit, energy above the lowest 1 meV/atom
   K: 4 Bi at 3.59–3.98 Å, 10 K at 3.68–5.03 Å
   K: 3 Bi at 3.52 Å, 12 K at 3.98–5.03 Å
   Bi: 11 K at 3.52–3.98 Å
3) Fm-3m, 155.4 Å³ per formula unit, energy above the lowest 19 meV/atom
   K: 10 K at 3.70–4.27 Å, 4 Bi at 3.70 Å
   K: 8 K at 3.70 Å, 6 Bi at 4.27 Å
   Bi: 14 K at 3.70–4.27 Å